# Crystal structures (calculated, machine-learned potential, ±0.05 eV per atom)

CoSbP2O8
Space group P2_1/m (No. 11), 24 atoms in the conventional cell
Cell: a = 4.765 Å, b = 6.129 Å, c = 9.780 Å, β = 93.66 °
Co ×2 at 0.9054 0.7500 0.7760
Sb ×2 at 0.4145 0.2500 0.7087
P ×2 at 0.8720 0.2500 0.9062
P ×2 at 0.3448 0.7500 0.5861
O ×2 at 0.1563 0.7500 0.9431
O ×2 at 0.1835 0.2500 0.8760
O ×2 at 0.6601 0.7500 0.6044
O ×2 at 0.7425 0.2500 0.5674
O ×4 at 0.7102 0.0568 0.8295
O ×4 at 0.2086 0.9443 0.6610
Volume 142.5 Å³ per formula unit, formation energy -23.70 eV per formula unit

Sr2Cr2O7
Space group P-1 (No. 2), 44 atoms in the conventional cell
Cell: a = 7.010 Å, b = 7.023 Å, c = 12.828 Å, α = 80.99 °, β = 85.67 °, γ = 89.57 °
Sr ×2 at 0.0758 0.8565 0.1573
Sr ×2 at 0.2226 0.2616 0.3399
Sr ×2 at 0.3429 0.7730 0.8576
Sr ×2 at 0.3615 0.3834 0.6370
Cr ×2 at 0.1480 0.3235 0.0816
Cr ×2 at 0.1699 0.7090 0.4089
Cr ×2 at 0.2346 0.9008 0.6083
Cr ×2 at 0.4406 0.2896 0.8889
O ×2 at 0.9988 0.3718 0.6577
O ×2 at 0.0636 0.4806 0.1550
O ×2 at 0.0141 0.8179 0.9580
O ×2 at 0.0824 0.7812 0.5331
O ×2 at 0.0794 0.9178 0.7161
O ×2 at 0.2966 0.1714 0.1555
O ×2 at 0.3072 0.8781 0.3393
O ×2 at 0.2970 0.1117 0.5398
O ×2 at 0.3146 0.5166 0.4475
O ×2 at 0.2966 0.1566 0.8285
O ×2 at 0.2991 0.4343 0.9687
O ×2 at 0.3838 0.8188 0.0470
O ×2 at 0.4073 0.7527 0.6548
O ×2 at 0.4703 0.5327 0.2072
Volume 155.5 Å³ per formula unit, formation energy -27.33 eV per formula unit

Ca2ZnTl
Space group P4/mmm (No. 123), 4 atoms in the conventional cell
Cell: a = 5.319 Å, c = 3.725 Å
Ca ×2 at 0.0000 0.5000 0.5000
Tl ×1 at 0.5000 0.5000 0.0000
Zn ×1 at 0.0000 0.0000 0.0000
Volume 105.4 Å³ per formula unit, formation energy -1.46 eV per formula unit
Same arrangement of atoms: LiSr2Sn, Ca2HgTl, Sr2MgTl, Ca2InPb

LiMg
Space group P3m1 (No. 156), 6 atoms in the conventional cell
Cell: a = 3.125 Å, c = 15.222 Å
Li ×1 at 0.6667 0.3333 0.8324
Li ×1 at 0.3333 0.6667 0.6682
Li ×1 at 0.6667 0.3333 0.1660
Mg ×1 at 0.3333 0.6667 0.0002
Mg ×1 at 0.6667 0.3333 0.5032
Mg ×1 at 0.3333 0.6667 0.3300
Volume 42.9 Å³ per formula unit, formation energy -0.03 eV per formula unit

Li3Cr3FeO8
Space group R-3m (No. 166), 45 atoms in the conventional cell
Cell: a = 5.784 Å, c = 14.050 Å
Li ×9 at 0.8333 0.6667 0.1667
Cr ×9 at 0.8333 0.6667 0.6667
Fe ×3 at 0.6667 0.3333 0.8333
O ×6 at 0.6667 0.3333 0.0759
O ×18 at 0.8163 0.6326 0.9154
Volume 135.7 Å³ per formula unit, formation energy -32.71 eV per formula unit

LuBr3
Space group P6_3/mmc (No. 194), 8 atoms in the conventional cell
Cell: a = 9.673 Å, c = 3.638 Å
Lu ×2 at 0.3333 0.6667 0.7500
Br ×6 at 0.2099 0.4199 0.2500
Volume 147.4 Å³ per formula unit, formation energy -7.96 eV per formula unit
Same arrangement of atoms: MoI3, SmI3